Relaxed crystal structure (calculated, ±0.05 eV per atom)

TmCo5P3
Space group Pnma (No. 62), 36 atoms in the conventional cell
Cell: a = 11.689 Å, b = 3.612 Å, c = 10.231 Å
Tm ×4; neighbours 7 P at 2.76–3.68 Å, 12 Co at 2.87–3.61 Å, 2 Tm at 3.61 Å
Co ×4; neighbours 5 P at 2.22–2.57 Å, 8 Co at 2.63–2.75 Å, 2 Tm at 3.24–3.61 Å
Co ×4; neighbours 4 P at 2.26–2.31 Å, 5 Co at 2.57–2.68 Å, 3 Tm at 2.87–3.11 Å
Co ×4; neighbours 4 P at 2.16–2.32 Å, 5 Co at 2.55–2.74 Å, 3 Tm at 3.04–3.12 Å
Co ×4; neighbours 4 P at 2.25–2.29 Å, 5 Co at 2.51–2.63 Å, 3 Tm at 2.96–3.07 Å
Co ×4; neighbours 4 P at 2.15–2.22 Å, 7 Co at 2.50–2.75 Å, 1 Tm at 2.92 Å
P ×4; neighbours 7 Co at 2.16–2.57 Å, 2 Tm at 2.80 Å
P ×4; neighbours 7 Co at 2.15–2.44 Å, 2 Tm at 2.76 Å
P ×4; neighbours 7 Co at 2.22–2.32 Å, 3 Tm at 2.82–3.68 Å
Volume 108.0 Å³ per formula unit, formation energy -7.76 eV per formula unit


Relaxed crystal structures (±1.5 kcal/mol per atom)

UCo2P2
Space group P4/nmm (No. 129), 10 atoms in the conventional cell, origin choice 2
Cell: a = 3.941 Å, c = 8.916 Å
U ×2 at 0.7500 0.7500 0.2474
Co ×2 at 0.2500 0.2500 0.1119
Co ×2 at 0.2500 0.7500 0.5000
P ×2 at 0.2500 0.2500 0.3639
P ×2 at 0.7500 0.2500 0.0000
Volume 69.2 Å³ per formula unit, formation energy -109 kcal/mol

UCoP2
Space group P4/nmm (No. 129), 8 atoms in the conventional cell, origin choice 2
Cell: a = 3.685 Å, c = 9.281 Å
U ×2 at 0.7500 0.7500 0.7645
Co ×2 at 0.2500 0.7500 0.5000
P ×2 at 0.2500 0.7500 0.0000
P ×2 at 0.7500 0.7500 0.3577
Volume 63.0 Å³ per formula unit, formation energy -88 kcal/mol